Lowest-energy products of mixtures of solids, 0 K (calculated)

Lu2S3 + Ga2S3: no products of lower energy found
Tb2Se3 + MoSe2: no products of lower energy found
Er2Te3 + 2 Tb -> Er + ErTe + 2 TbTe   -23 ± 6 kcal/mol


GLuS2, G = K, Rb and Cs, space group R-3m (No. 166) (±0.03 eV per atom)

compound: KLuS2, RbLuS2, CsLuS2
a (Å): 3.935, 3.957, 3.976
c (Å): 21.732, 22.692, 23.846
formation energy (eV per formula unit): -8.65, -8.55, -8.53


Sulfides of Lu (±0.7 kcal/mol per atom of the compound)

LuS: S per Lu 1.00; formation energy per Lu −97 kcal/mol; formation energy per S −97 kcal/mol. Lu3S4: S per Lu 1.33; formation energy per Lu −121 kcal/mol; formation energy per S −91 kcal/mol. Lu2S3: S per Lu 1.50; formation energy per Lu −135 kcal/mol; formation energy per S −90 kcal/mol.

3 LuS + S -> Lu3S4: −74 ± 6 kcal/mol, or −74 per S
2 Lu3S4 + S -> 3 Lu2S3: −81 ± 12 kcal/mol, or −81 per S


Polymorphs of Lu2S3 (±0.8 kcal/mol)

A) I-42d, 100.4 Å³ per formula unit, relative energy 5.6 kcal/mol; a = 8.128 Å, c = 24.318 Å
   Lu (0.140, 0.262, 0.962): 8 S at 2.64–3.16 Å
   Lu (0.500, 0.000, 0.914): 8 S at 2.67–2.98 Å
   Lu (0.250, 0.617, 0.875): 8 S at 2.68–3.05 Å
   S (0.817, 0.061, 0.935): 6 Lu at 2.67–3.16 Å
   S (0.432, 0.315, 0.893): 5 Lu at 2.65–2.93 Å
   S (0.322, 0.579, 0.768): 5 Lu at 2.64–2.98 Å
B) Pnma, 100.1 Å³ per formula unit, relative energy 1.1 kcal/mol; a = 10.369 Å, b = 3.756 Å, c = 10.279 Å
   Lu (0.989, 0.750, 0.187): 7 S at 2.68–2.74 Å
   Lu (0.192, 0.250, 0.496): 8 S at 2.74–3.29 Å
   S (0.046, 0.750, 0.626): 5 Lu at 2.71–2.78 Å
   S (0.118, 0.250, 0.055): 5 Lu at 2.68–2.78 Å
   S (0.226, 0.750, 0.305): 5 Lu at 2.72–3.29 Å
C) P6_3cm, 118.7 Å³ per formula unit, relative energy 5.2 kcal/mol; a = 6.716 Å, c = 18.237 Å
   Lu (0.000, 0.000, 0.954): 6 S at 2.70 Å
   Lu (0.000, 0.000, 0.657): 6 S at 2.58–2.78 Å
   Lu (0.333, 0.667, 0.991): 6 S at 2.61–2.76 Å
   Lu (0.333, 0.667, 0.792): 6 S at 2.55–2.84 Å
   S (0.000, 0.368, 0.895): 5 Lu at 2.70–2.84 Å
   S (0.000, 0.302, 0.553): 4 Lu at 2.61–2.78 Å
   S (0.000, 0.662, 0.724): 3 Lu at 2.55–2.58 Å
D) Immm, 120.0 Å³ per formula unit, relative energy 0.0 kcal/mol; a = 3.819 Å, b = 5.275 Å, c = 11.913 Å
   Lu (0.000, 0.500, 0.159): 6 S at 2.65–2.69 Å
   S (0.500, 0.500, 0.313): 4 Lu at 2.65 Å
   S (0.500, 0.500, 0.000): 4 Lu at 2.69 Å